# HoVO4 polymorphs (computed, ±0.9 kcal/mol)

a) I4_1/amd, 78.9 Å³ per formula unit, relative energy 0.0 kcal/mol; a = 7.103 Å, c = 6.258 Å; origin choice 2
   Ho (0.000, 0.250, 0.375): 8 O at 2.29–2.42 Å
   V (0.500, 0.250, 0.625): 4 O at 1.71 Å
   O (0.500, 0.935, 0.200): 1 V at 1.71 Å, 2 Ho at 2.29–2.42 Å

b) I4_1/a, 69.8 Å³ per formula unit, relative energy 2.3 kcal/mol; a = 5.005 Å, c = 11.152 Å; origin choice 2
   Ho (0.500, 0.750, 0.625): 8 O at 2.34–2.36 Å
   V (0.000, 0.250, 0.625): 4 O at 1.72 Å
   O (0.745, 0.105, 0.544): 1 V at 1.72 Å, 2 Ho at 2.34–2.36 Å


# ICl polymorphs (±1.3 kJ/mol)

A) P2_1/c, 70.7 Å³ per formula unit, relative energy 5.5 kJ/mol
   I: 1 Cl at 2.49 Å, 1 I at 2.96 Å
   I: 1 Cl at 2.36 Å, 1 I at 2.96 Å
   Cl: 1 I at 2.49 Å
   Cl: 1 I at 2.36 Å

B) P2_1/c, 66.2 Å³ per formula unit, relative energy 0.0 kJ/mol
   I: 2 Cl at 2.36–2.84 Å, 1 I at 2.99 Å
   I: 1 Cl at 2.47 Å, 1 I at 2.99 Å
   Cl: 1 I at 2.36 Å
   Cl: 2 I at 2.47–2.84 Å

C) P2_1/c, 66.1 Å³ per formula unit, relative energy 1.2 kJ/mol
   I: 2 Cl at 2.37–2.83 Å, 1 I at 2.96 Å
   I: 1 Cl at 2.48 Å, 1 I at 2.96 Å
   Cl: 1 I at 2.37 Å
   Cl: 2 I at 2.48–2.83 Å


# IO3 polymorphs (±3 kJ/mol)

1) P2_1, 51.3 Å³ per formula unit, relative energy 32.1 kJ/mol; a = 5.211 Å, b = 4.614 Å, c = 8.601 Å, β = 96.9 °
   I (0.047, 0.252, 0.844): 6 O at 1.76–2.03 Å
   I (0.421, 0.260, 0.325): 4 O at 1.78–2.33 Å
   O (0.712, 0.046, 0.822): 2 I at 1.90–1.98 Å
   O (0.850, 0.517, 0.300): 1 I at 1.78 Å
   O (0.323, 0.473, 0.877): 1 I at 1.76 Å
   O (0.134, 0.008, 0.326): 2 I at 1.89–2.03 Å
   O (0.351, 0.444, 0.497): 2 I at 1.78–2.33 Å
   O (0.152, 0.001, 0.023): 2 I at 1.95–1.99 Å

2) P-1, 53.5 Å³ per formula unit, relative energy 0.0 kJ/mol; a = 4.980 Å, b = 6.705 Å, c = 6.769 Å, α = 96.9 °, β = 96.7 °, γ = 105.2 °
   I (0.003, 0.169, 0.670): 6 O at 1.80–1.95 Å, 1 I at 3.02 Å
   I (0.796, 0.657, 0.776): 5 O at 1.74–2.32 Å
   O (0.221, 0.982, 0.585): 2 I at 1.94 Å
   O (0.795, 0.952, 0.798): 2 I at 1.92–1.96 Å
   O (0.846, 0.306, 0.145): 1 I at 1.74 Å
   O (0.786, 0.635, 0.483): 2 I at 1.94–1.96 Å
   O (0.265, 0.288, 0.889): 2 I at 1.80–2.32 Å
   O (0.255, 0.690, 0.303): 2 I at 1.80–2.27 Å